Relaxed crystal structure (computed, ±1.2 kcal/mol per atom)

Dy3Ga
Space group Pm-3m (No. 221), 4 atoms in the conventional cell
Cell: a = 4.650 Å
Dy ×3; neighbours 4 Ga at 3.29 Å, 14 Dy at 3.29–4.65 Å
Ga ×1; neighbours 12 Dy at 3.29 Å
Volume 100.5 Å³ per formula unit, formation energy -29 kcal/mol